## Sr2AlTaO6 polymorphs (calculated, from a machine-learned potential, ±7 meV/atom)

A) Fm-3m, 116.6 Å³ per formula unit, energy above the lowest 0 meV/atom
   Sr: 12 O at 2.74 Å
   Ta: 6 O at 1.97 Å
   Al: 6 O at 1.91 Å
   O: 1 Al at 1.91 Å, 1 Ta at 1.97 Å, 4 Sr at 2.74 Å

B) P4/mmm, 119.0 Å³ per formula unit, energy above the lowest 63 meV/atom
   Sr: 12 O at 2.58–2.95 Å
   Ta: 6 O at 1.95 Å
   Al: 6 O at 1.94–1.96 Å
   O: 2 Ta at 1.96 Å, 4 Sr at 2.95 Å
   O: 2 Al at 1.96 Å, 4 Sr at 2.58 Å
   O: 1 Al at 1.94 Å, 1 Ta at 1.95 Å, 4 Sr at 2.78 Å

---

## Sr2BiNbO6 polymorphs (±1.5 kcal/mol)

A) Fm-3m, 151.3 Å³ per formula unit, energy above the lowest 19.8 kcal/mol; a = 8.459 Å
   Sr (0.250, 0.250, 0.250): 12 O at 2.99 Å
   Nb (0.000, 0.000, 0.500): 6 O at 1.97 Å
   Bi (0.500, 0.500, 0.000): 6 O at 2.26 Å
   O (0.268, 0.000, 0.000): 1 Nb at 1.97 Å, 1 Bi at 2.26 Å, 4 Sr at 2.99 Å
B) Pn-3, 146.8 Å³ per formula unit, energy above the lowest 0.0 kcal/mol; a = 8.374 Å; origin choice 2
   Sr (0.250, 0.250, 0.250): 12 O at 2.96 Å
   Sr (0.750, 0.750, 0.250): 8 O at 2.49–3.05 Å
   Nb (0.000, 0.000, 0.000): 6 O at 1.99 Å
   Bi (0.500, 0.500, 0.500): 6 O at 2.31 Å
   O (0.964, 0.045, 0.230): 1 Nb at 1.99 Å, 1 Bi at 2.31 Å, 3 Sr at 2.49–3.05 Å

---

## Sr2Ca6Mn8O21 polymorphs (±7 meV/atom)

A) P1, 443.2 Å³ per formula unit, energy above the lowest 0 meV/atom; a = 10.788 Å, b = 10.796 Å, c = 15.223 Å, α = 90.3 °, β = 90.3 °, γ = 90.8 °
   Sr: 8 to 11 O at 2.37–3.38 Å
   Ca: 6 to 12 O at 2.25–3.14 Å
   Mn: 4 to 6 O at 1.79–2.59 Å
   O: 2 Mn at 1.79–2.59 Å, 0 to 4 Ca at 2.25–3.14 Å, 0 to 3 Sr at 2.37–3.38 Å

B) P1, 432.5 Å³ per formula unit, energy above the lowest 5 meV/atom; a = 7.519 Å, b = 7.548 Å, c = 7.632 Å, α = 93.3 °, β = 90.2 °, γ = 90.4 °
   Sr: 9 to 10 O at 2.41–3.19 Å
   Ca: 9 to 10 O at 2.26–3.15 Å
   Mn: 4 to 6 O at 1.82–2.03 Å
   O: 2 Mn at 1.82–2.03 Å, 2 to 4 Ca at 2.26–3.15 Å, 0 to 2 Sr at 2.41–3.19 Å